# RB4O7, R = Mn, Fe, Co, Ni, Cu and Zn, space group Cmcm (No. 63) (calculated, from a machine-learned potential, ±0.7 kcal/mol per atom)

compound,a (Å),b (Å),c (Å),R–O distance (Å),energy of formation (kcal/mol)
MnB4O7,10.847,6.615,5.167,2.12,-732
FeB4O7,10.838,6.489,5.170,2.06,-696
CoB4O7,10.818,6.441,5.152,2.03,-689
NiB4O7,10.810,6.338,5.154,1.99,-686
CuB4O7,10.766,6.432,5.097,1.96,-668
ZnB4O7,10.777,6.458,5.144,2.01,-717

* * *

# Polymorphs of BPO4 (±7 meV/atom)

A) I-4, 61.7 Å³ per formula unit, relative energy 0 meV/atom; a = 4.315 Å, c = 6.630 Å
   B (0.000, 0.000, 0.500): 4 O at 1.46 Å
   P (0.000, 0.500, 0.750): 4 O at 1.53 Å
   O (0.142, 0.758, 0.623): 1 B at 1.46 Å, 1 P at 1.53 Å
B) P3_121, 56.3 Å³ per formula unit, relative energy 24 meV/atom; a = 4.444 Å, c = 9.884 Å
   B (0.465, 0.000, 0.833): 4 O at 1.46 Å
   P (0.464, 0.000, 0.333): 4 O at 1.52 Å
   O (0.726, 0.132, 0.218): 1 B at 1.46 Å, 1 P at 1.53 Å
   O (0.285, 0.404, 0.611): 1 B at 1.46 Å, 1 P at 1.52 Å

* * *

# Crystal structures (±3 kJ/mol per atom)

### PbBPO5
Space group P3_121 (No. 152), 24 atoms in the conventional cell
Cell: a = 6.878 Å, c = 6.832 Å
B ×3; neighbours 4 O at 1.44–1.50 Å
P ×3; neighbours 4 O at 1.50–1.58 Å
Pb ×3; neighbours 10 O at 2.50–2.84 Å
O ×6; neighbours 1 P at 1.50 Å, 2 Pb at 2.50–2.70 Å
O ×3; neighbours 2 B at 1.44 Å, 2 Pb at 2.78 Å
O ×6; neighbours 1 B at 1.50 Å, 1 P at 1.58 Å, 2 Pb at 2.79–2.84 Å
Volume 93.3 Å³ per formula unit, formation energy -1807 kJ/mol
Same arrangement of atoms: BaBAsO5, SrBPO5, CaBPO5

### ZnPbBP2O9
Space group P-1 (No. 2), 28 atoms in the conventional cell
Cell: a = 5.207 Å, b = 7.836 Å, c = 8.270 Å, α = 89.11 °, β = 78.84 °, γ = 88.01 °
Zn ×2; neighbours 6 O at 2.04–2.29 Å
B ×2; neighbours 4 O at 1.44–1.47 Å
P ×2; neighbours 4 O at 1.52–1.56 Å
P ×2; neighbours 4 O at 1.52–1.56 Å
Pb ×2; neighbours 9 O at 2.50–3.01 Å
O ×2; neighbours 1 P at 1.52 Å, 1 Zn at 2.29 Å, 2 Pb at 2.70–2.73 Å
O ×2; neighbours 1 B at 1.44 Å, 1 P at 1.56 Å
O ×2; neighbours 1 P at 1.52 Å, 1 Zn at 2.09 Å, 1 Pb at 2.50 Å
O ×2; neighbours 1 B at 1.46 Å, 1 P at 1.54 Å
O ×2; neighbours 1 P at 1.54 Å, 1 Zn at 2.09 Å, 2 Pb at 2.51–2.93 Å
O ×2; neighbours 1 B at 1.47 Å, 1 P at 1.56 Å, 1 Pb at 3.01 Å
O ×2; neighbours 1 B at 1.47 Å, 1 Zn at 2.05 Å
O ×2; neighbours 1 P at 1.52 Å, 1 Zn at 2.04 Å, 2 Pb at 2.67–2.91 Å
O ×2; neighbours 1 P at 1.52 Å, 1 Zn at 2.04 Å, 1 Pb at 2.56 Å
Volume 165.4 Å³ per formula unit, formation energy -2925 kJ/mol

### RbZnBP2O8
Space group P-1 (No. 2), 26 atoms in the conventional cell
Cell: a = 7.396 Å, b = 7.554 Å, c = 7.794 Å, α = 118.97 °, β = 101.36 °, γ = 103.26 °
Rb ×2; neighbours 11 O at 2.91–3.71 Å
Zn ×2; neighbours 4 O at 1.92–1.95 Å
B ×2; neighbours 4 O at 1.46–1.48 Å
P ×2; neighbours 4 O at 1.50–1.56 Å
P ×2; neighbours 4 O at 1.50–1.56 Å
O ×2; neighbours 1 B at 1.46 Å, 1 P at 1.56 Å, 1 Rb at 2.97 Å
O ×2; neighbours 1 P at 1.50 Å, 1 Zn at 1.92 Å, 1 Rb at 3.10 Å
O ×2; neighbours 1 P at 1.51 Å, 1 Zn at 1.94 Å, 2 Rb at 2.91–3.16 Å
O ×2; neighbours 1 P at 1.50 Å, 1 Zn at 1.95 Å, 1 Rb at 3.36 Å
O ×2; neighbours 1 B at 1.48 Å, 1 P at 1.56 Å, 2 Rb at 3.69–3.71 Å
O ×2; neighbours 1 B at 1.46 Å, 1 P at 1.55 Å, 1 Rb at 2.95 Å
O ×2; neighbours 1 B at 1.46 Å, 1 P at 1.56 Å, 1 Rb at 3.32 Å
O ×2; neighbours 1 P at 1.52 Å, 1 Zn at 1.94 Å, 2 Rb at 2.99–3.19 Å
Volume 172.9 Å³ per formula unit, formation energy -3206 kJ/mol

### Sm7BP2O17
Space group P2_1/c (No. 14), 108 atoms in the conventional cell
Cell: a = 6.732 Å, b = 17.355 Å, c = 13.149 Å, β = 113.75 °
Sm ×4; neighbours 7 O at 2.25–2.47 Å
Sm ×4; neighbours 9 O at 2.23–3.29 Å
Sm ×4; neighbours 9 O at 2.27–3.18 Å
Sm ×4; neighbours 7 O at 2.28–2.54 Å
Sm ×4; neighbours 7 O at 2.24–2.63 Å
Sm ×4; neighbours 8 O at 2.27–3.04 Å
Sm ×4; neighbours 8 O at 2.21–2.85 Å
B ×4; neighbours 3 O at 1.36–1.40 Å
P ×4; neighbours 4 O at 1.53–1.55 Å
P ×4; neighbours 4 O at 1.51–1.55 Å
O ×4; neighbours 4 Sm at 2.31–2.47 Å
O ×4; neighbours 4 Sm at 2.24–2.66 Å
O ×4; neighbours 4 Sm at 2.25–2.34 Å
O ×4; neighbours 1 P at 1.55 Å, 3 Sm at 2.45–2.63 Å
O ×4; neighbours 1 P at 1.51 Å, 3 Sm at 2.47–3.18 Å
O ×4; neighbours 1 P at 1.53 Å, 2 Sm at 2.46–2.53 Å
O ×4; neighbours 1 B at 1.38 Å, 3 Sm at 2.50–2.55 Å
O ×4; neighbours 1 P at 1.53 Å, 2 Sm at 2.40–2.63 Å
O ×4; neighbours 1 P at 1.53 Å, 2 Sm at 2.41–2.44 Å
O ×4; neighbours 1 B at 1.40 Å, 3 Sm at 2.35–2.48 Å
O ×4; neighbours 4 Sm at 2.21–2.38 Å
O ×4; neighbours 1 B at 1.36 Å, 3 Sm at 2.42–2.66 Å
O ×4; neighbours 4 Sm at 2.28–2.40 Å
O ×4; neighbours 1 P at 1.53 Å, 4 Sm at 2.39–3.29 Å
O ×4; neighbours 4 Sm at 2.23–2.35 Å
O ×4; neighbours 1 P at 1.55 Å, 3 Sm at 2.38–2.64 Å
O ×4; neighbours 1 P at 1.54 Å, 3 Sm at 2.37–2.85 Å
Volume 351.5 Å³ per formula unit, formation energy -9182 kJ/mol

* * *

# Lowest-energy products of mixtures of solids, 0 K

5 B2S3 + 3 Na2S = 2 Na3B5S9   -329 ± 70 kJ/mol
AlBr3 + ThBr4: no products of lower energy found

* * *

# Bond lengths by coordination number

bond	neighbours	average length, median (Å)	average length, middle 80% (Å)	crystals	example
B(III)–S	3	1.82	1.80–1.83	21	K3BS3
B(III)–S	4	1.92	1.91–1.95	6	BaB2S4

* * *

# Reaction energies between solids at 0 K

B2S3 + 3 Cs2S ⟶ 2 Cs3BS3   -3.79 ± 0.3 eV
NbCl5 + CsCl ⟶ CsNbCl6   -0.66 ± 0.06 eV
SnCl4 + 2 TlCl ⟶ Tl2SnCl6   -0.90 ± 0.07 eV
2 CuSe + SnSe ⟶ Cu2SnSe3   -0.53 ± 0.18 eV
SnCl4 + 2 RbCl ⟶ Rb2SnCl6   -1.22 ± 0.07 eV
SiS2 + Pr2S3 ⟶ Pr2SiS5   -0.33 ± 0.18 eV
2 CaI2 + SrI2 ⟶ SrCa2I6   0.26 ± 0.07 eV
CdTe + ZnTe ⟶ ZnCdTe2   0.01 ± 0.12 eV
5 Li2O + 4 ZnO ⟶ Li10Zn4O9   -0.27 ± 0.4 eV
2 XeF6 + VF5 ⟶ Xe2VF17   -0.24 ± 0.15 eV

* * *

# Sulfides of B (±3 kJ/mol per atom of the compound)

B2S3: S per B 1.50; formation energy per B -138 kJ/mol; formation energy per S -92 kJ/mol. BS2: S per B 2.00; formation energy per B -137 kJ/mol; formation energy per S -68 kJ/mol.

* * *

# Lowest-energy products of mixtures of solids, 0 K

B2S3 + 2 Gd ⟶ 2 B + Gd2S3   −879 ± 20 kJ/mol
Y2O3 + Bi2O3: no products of lower energy found
AlBr3 + AuBr3: no products of lower energy found
LiBr + Rb ⟶ Li + RbBr   −44 ± 6 kJ/mol
SiBr4 + ScBr3: no products of lower energy found
Rb2Te + Ti: no products of lower energy found